Crystal structures (calculated, machine-learned potential, ±0.05 eV per atom)

### Ti19Se20
Space group P-1 (No. 2), 39 atoms in the conventional cell
Cell: a = 6.969 Å, b = 9.579 Å, c = 11.340 Å, α = 79.28 °, β = 81.18 °, γ = 68.68 °
Ti ×2 at 0.0907 0.7175 0.2047
Ti ×2 at 0.5908 0.2113 0.2153
Ti ×2 at 0.7134 0.8762 0.3828
Ti ×2 at 0.5849 0.7236 0.2101
Ti ×2 at 0.2192 0.8758 0.3822
Ti ×2 at 0.0897 0.2120 0.2157
Ti ×2 at 0.7875 0.6193 0.6184
Ti ×2 at 0.7163 0.3798 0.3818
Ti ×1 at 0.5000 0.5000 0.0000
Ti ×1 at 0.0000 0.5000 0.0000
Ti ×1 at 0.5000 0.0000 0.0000
Se ×2 at 0.3498 0.2823 0.0362
Se ×2 at 0.7532 0.9317 0.1571
Se ×2 at 0.9439 0.4961 0.2281
Se ×2 at 0.3569 0.0982 0.3766
Se ×2 at 0.8503 0.2817 0.0352
Se ×2 at 0.5575 0.6644 0.4419
Se ×2 at 0.2360 0.9324 0.1566
Se ×2 at 0.9432 0.3338 0.5605
Se ×2 at 0.1435 0.9026 0.6218
Se ×2 at 0.4462 0.4950 0.2287
Volume 689.8 Å³ per formula unit, formation energy -50.24 eV per formula unit

### Cu2P2O7
Space group C2/m (No. 12), 22 atoms in the conventional cell
Cell: a = 6.827 Å, b = 8.095 Å, c = 4.546 Å, β = 109.20 °
Cu ×4 at 0.0000 0.6881 0.5000
P ×4 at 0.2978 0.5000 0.0919
O ×4 at 0.1200 0.5000 0.7789
O ×8 at 0.7056 0.3449 0.7263
O ×2 at 0.0000 0.0000 0.0000
Volume 118.6 Å³ per formula unit, formation energy -21.55 eV per formula unit

### PrRh3C
Space group Pm-3m (No. 221), 5 atoms in the conventional cell
Cell: a = 4.182 Å
Pr ×1 at 0.0000 0.0000 0.0000
Rh ×3 at 0.0000 0.5000 0.5000
C ×1 at 0.5000 0.5000 0.5000
Volume 73.1 Å³ per formula unit, formation energy -2.07 eV per formula unit
Same arrangement of atoms: LaRh3C, YbRu3C, ErPd3B

### Na6Sc6Nb2Si5S7O48
Space group P1 (No. 1), 222 atoms in the conventional cell
Cell: a = 8.798 Å, b = 15.185 Å, c = 22.477 Å, α = 89.97 °, β = 89.74 °, γ = 89.87 °
Na: neighbours 4 to 9 O at 2.27–3.05 Å
Sc: neighbours 6 O at 1.88–2.37 Å
Nb: neighbours 6 O at 1.79–2.31 Å
Si: neighbours 4 O at 1.56–1.77 Å
S: neighbours 4 O at 1.44–1.53 Å
O: neighbours 0 to 1 Si at 1.56–1.77 Å, 0 to 1 Sc at 1.88–2.37 Å, 0 to 1 S at 1.44–1.53 Å, 0 to 3 Na at 2.27–3.05 Å, 0 to 1 Nb at 1.79–2.31 Å
Volume 1000.9 Å³ per formula unit, formation energy -192.20 eV per formula unit

### Ba2CoSe2Cl2O6
Space group Pnnm (No. 58), 26 atoms in the conventional cell
Cell: a = 6.721 Å, b = 12.579 Å, c = 5.351 Å
Ba ×4 at 0.8021 0.7694 0.5000
Co ×2 at 0.5000 0.5000 0.5000
Se ×4 at 0.7425 0.0728 0.5000
Cl ×4 at 0.1780 0.6031 0.5000
O ×4 at 0.9155 0.6751 0.0000
O ×8 at 0.3969 0.3915 0.7600
Volume 226.2 Å³ per formula unit, formation energy -25.92 eV per formula unit

### Cu3LuS3
Space group R-3 (No. 148), 42 atoms in the conventional cell
Cell: a = 6.637 Å, c = 18.721 Å
Lu ×6 at 0.0000 0.0000 0.1663
Cu ×18 at 0.3331 0.3300 0.0426
S ×18 at 0.3320 0.3305 0.2473
Volume 119.0 Å³ per formula unit, formation energy -7.36 eV per formula unit
Same arrangement of atoms: Cu3YS3, Cu3DySe3, Cu3HoS3, Cu3DyS3